# Crystal structures (calculated, ±5 kJ/mol per atom)

ScZr4Ni5Sn5
Space group R3m (No. 160), 45 atoms in the conventional cell
Cell: a = 4.304 Å, c = 52.940 Å
Zr ×3 at 0.3333 0.6667 0.3167; neighbours 4 Ni at 2.62–2.66 Å, 6 Sn at 3.05 Å, 3 Sc at 4.29 Å, 9 Zr at 4.30 Å
Zr ×3 at 0.0000 0.0000 0.2500; neighbours 4 Ni at 2.63 Å, 6 Sn at 3.04 Å, 12 Zr at 4.30 Å
Zr ×3 at 0.6667 0.3333 0.1834; neighbours 4 Ni at 2.64 Å, 6 Sn at 3.04 Å, 12 Zr at 4.30 Å
Zr ×3 at 0.3333 0.6667 0.1170; neighbours 4 Ni at 2.63 Å, 6 Sn at 3.04 Å, 9 Zr at 4.30 Å
Sc ×3 at 0.0000 0.0000 0.0493; neighbours 4 Ni at 2.65 Å, 6 Sn at 3.02–3.07 Å, 3 Zr at 4.29 Å
Ni ×3 at 0.6667 0.3333 0.3326; neighbours 4 Sn at 2.62–2.65 Å, 3 Zr at 2.62 Å, 1 Sc at 2.65 Å
Ni ×3 at 0.3333 0.6667 0.2664; neighbours 4 Sn at 2.63 Å, 4 Zr at 2.63–2.66 Å
Ni ×3 at 0.0000 0.0000 0.2001; neighbours 4 Sn at 2.64 Å, 4 Zr at 2.64 Å
Ni ×3 at 0.6667 0.3333 0.1336; neighbours 4 Zr at 2.64 Å, 4 Sn at 2.64–2.66 Å
Ni ×3 at 0.3333 0.6667 0.0674; neighbours 4 Sn at 2.63–2.68 Å, 1 Zr at 2.63 Å, 3 Sc at 2.66 Å
Sn ×3 at 0.3333 0.6667 0.0168; neighbours 4 Ni at 2.65–2.68 Å, 3 Sc at 3.02 Å, 3 Zr at 3.05 Å
Sn ×3 at 0.0000 0.0000 0.1502; neighbours 4 Ni at 2.64 Å, 6 Zr at 3.04 Å
Sn ×3 at 0.6667 0.3333 0.0834; neighbours 4 Ni at 2.63–2.66 Å, 3 Zr at 3.06 Å, 3 Sc at 3.07 Å
Sn ×3 at 0.6667 0.3333 0.2832; neighbours 4 Ni at 2.62–2.64 Å, 6 Zr at 3.04 Å
Sn ×3 at 0.3333 0.6667 0.2167; neighbours 4 Ni at 2.63 Å, 6 Zr at 3.05 Å
Volume 283.1 Å³ per formula unit, formation energy -1089 kJ/mol

Sc2TcNi
Space group Fm-3m (No. 225), 16 atoms in the conventional cell
Cell: a = 6.374 Å
Sc ×8 at 0.2500 0.2500 0.7500; neighbours 4 Tc at 2.76 Å, 4 Ni at 2.76 Å, 6 Sc at 3.19 Å
Tc ×4 at 0.0000 0.0000 0.5000; neighbours 8 Sc at 2.76 Å, 6 Ni at 3.19 Å
Ni ×4 at 0.0000 0.0000 0.0000; neighbours 8 Sc at 2.76 Å, 6 Tc at 3.19 Å
Volume 64.7 Å³ per formula unit, formation energy -119 kJ/mol

Sc5Ni2Te2
Space group Pnma (No. 62), 36 atoms in the conventional cell
Cell: a = 17.785 Å, b = 3.940 Å, c = 10.603 Å
Sc ×4 at 0.4812 0.2500 0.6712; neighbours 3 Ni at 2.59–2.66 Å, 3 Te at 2.96–3.04 Å, 9 Sc at 3.29–4.19 Å
Sc ×4 at 0.0737 0.2500 0.5600; neighbours 6 Ni at 2.62–2.86 Å, 1 Te at 3.15 Å, 10 Sc at 3.25–3.94 Å
Sc ×4 at 0.3664 0.2500 0.3049; neighbours 1 Ni at 2.67 Å, 4 Te at 2.91–2.98 Å, 10 Sc at 3.36–3.94 Å
Sc ×4 at 0.7723 0.2500 0.5205; neighbours 1 Ni at 2.70 Å, 4 Te at 2.95–3.14 Å, 10 Sc at 3.17–3.94 Å
Sc ×4 at 0.1520 0.2500 0.2827; neighbours 3 Ni at 2.61–2.83 Å, 3 Te at 2.99 Å, 9 Sc at 3.17–3.94 Å
Ni ×4 at 0.4946 0.2500 0.1748; neighbours 7 Sc at 2.59–2.86 Å, 2 Ni at 2.64 Å
Ni ×4 at 0.4159 0.2500 0.8967; neighbours 7 Sc at 2.61–2.84 Å, 2 Ni at 2.64 Å
Te ×4 at 0.2329 0.2500 0.6908; neighbours 8 Sc at 2.91–3.15 Å
Te ×4 at 0.6073 0.2500 0.4893; neighbours 7 Sc at 2.95–3.04 Å
Volume 185.8 Å³ per formula unit, formation energy -736 kJ/mol

Sc6NiTe2
Space group P-62m (No. 189), 9 atoms in the conventional cell
Cell: a = 7.721 Å, c = 3.719 Å
Sc ×3 at 0.2399 0.0000 0.0000; neighbours 2 Ni at 2.62 Å, 2 Te at 3.00 Å, 10 Sc at 3.21–3.72 Å
Sc ×3 at 0.6070 0.0000 0.5000; neighbours 4 Te at 3.02 Å, 1 Ni at 3.03 Å, 12 Sc at 3.24–4.12 Å
Ni ×1 at 0.0000 0.0000 0.5000; neighbours 9 Sc at 2.62–3.03 Å
Te ×2 at 0.3333 0.6667 0.0000; neighbours 9 Sc at 3.00–3.02 Å
Volume 192.0 Å³ per formula unit, formation energy -648 kJ/mol

Sc2NiTl
Space group Pmm2 (No. 25), 4 atoms in the conventional cell
Cell: a = 3.376 Å, b = 4.692 Å, c = 4.893 Å
Sc ×1 at 0.5000 0.0000 0.0940; neighbours 4 Tl at 2.89–3.05 Å, 4 Ni at 2.93 Å, 6 Sc at 3.24–3.54 Å
Sc ×1 at 0.5000 0.5000 0.6370; neighbours 4 Ni at 2.74–3.21 Å, 4 Tl at 2.91 Å, 6 Sc at 3.24–3.54 Å
Tl ×1 at 0.0000 0.0000 0.5741; neighbours 8 Sc at 2.89–3.05 Å, 2 Ni at 2.99 Å, 2 Tl at 3.38 Å
Ni ×1 at 0.0000 0.5000 0.1949; neighbours 8 Sc at 2.74–3.21 Å, 2 Tl at 2.99 Å
Volume 77.5 Å³ per formula unit, formation energy -140 kJ/mol

Sc2NiZn
Space group Pm (No. 6), 4 atoms in the conventional cell
Cell: a = 3.292 Å, b = 4.289 Å, c = 5.273 Å, β = 106.90 °
Sc ×1 at 0.6113 0.0000 0.8355; neighbours 3 Ni at 2.73–2.86 Å, 4 Zn at 2.79–2.80 Å, 8 Sc at 3.29–3.64 Å
Sc ×1 at 0.8902 0.5000 0.4174; neighbours 3 Zn at 2.75–2.83 Å, 4 Ni at 2.80–2.81 Å, 8 Sc at 3.29–3.64 Å
Zn ×1 at 0.1815 0.5000 0.9779; neighbours 2 Ni at 2.60 Å, 7 Sc at 2.75–2.83 Å
Ni ×1 at 0.3170 0.0000 0.2693; neighbours 2 Zn at 2.60 Å, 7 Sc at 2.73–2.86 Å
Volume 71.2 Å³ per formula unit, formation energy -137 kJ/mol


# Crystal structure (±0.03 eV per atom)

### Ni3Se
Space group P6_3/mmc (No. 194), 8 atoms in the conventional cell
Cell: a = 5.126 Å, c = 4.179 Å
Ni ×6 at 0.3282 0.1641 0.7500; neighbours 4 Se at 2.56 Å
Se ×2 at 0.6667 0.3333 0.2500; neighbours 12 Ni at 2.56 Å
Volume 47.5 Å³ per formula unit, formation energy 0.08 eV per formula unit
Same arrangement of atoms: Ag3S